## Relaxed crystal structures (calculated, ±0.05 eV/atom)

K3Hg11
Space group Immm (No. 71), 28 atoms in the conventional cell
Cell: a = 5.077 Å, b = 10.057 Å, c = 14.687 Å
K ×4 at 0.0000 0.5000 0.7935; neighbours 16 Hg at 3.45–3.96 Å, 1 K at 4.31 Å
K ×2 at 0.5000 0.0000 0.0000; neighbours 16 Hg at 3.56–4.12 Å, 2 K at 4.31 Å
Hg ×8 at 0.5000 0.2891 0.1399; neighbours 6 Hg at 2.95–3.28 Å, 4 K at 3.45–3.68 Å
Hg ×8 at 0.5000 0.6429 0.3399; neighbours 5 Hg at 2.87–3.02 Å, 5 K at 3.51–3.75 Å
Hg ×4 at 0.0000 0.6772 0.0000; neighbours 8 Hg at 2.97–3.28 Å, 4 K at 3.52–4.12 Å
Hg ×2 at 0.5000 0.5000 0.0000; neighbours 8 Hg at 2.95–3.10 Å, 4 K at 3.96 Å
Volume 375.0 Å³ per formula unit, formation energy -0.201 eV/atom

---

Er2AlGe3
Space group Pnma (No. 62), 24 atoms in the conventional cell
Cell: a = 6.714 Å, b = 4.108 Å, c = 17.479 Å
Er ×4 at 0.6657 0.2500 0.7043; neighbours 9 Ge at 2.92–3.27 Å, 2 Al at 3.29 Å, 7 Er at 3.69–4.11 Å
Er ×4 at 0.6683 0.2500 0.9151; neighbours 7 Ge at 2.91–3.01 Å, 3 Al at 3.24–3.29 Å, 7 Er at 3.69–4.26 Å
Al ×4 at 0.9525 0.2500 0.0647; neighbours 4 Ge at 2.53–2.66 Å, 5 Er at 3.24–3.29 Å
Ge ×4 at 0.7527 0.2500 0.5344; neighbours 3 Al at 2.53–2.66 Å, 4 Er at 2.93–3.02 Å
Ge ×4 at 0.5363 0.2500 0.1723; neighbours 2 Ge at 2.54–2.62 Å, 6 Er at 2.91–3.27 Å
Ge ×4 at 0.6483 0.2500 0.3113; neighbours 1 Al at 2.54 Å, 2 Ge at 2.54–2.62 Å, 6 Er at 2.96–3.05 Å
Volume 120.5 Å³ per formula unit, formation energy -0.718 eV/atom

---

VFe
Space group Cmmm (No. 65), 4 atoms in the conventional cell
Cell: a = 2.956 Å, b = 4.052 Å, c = 4.063 Å
V ×2 at 0.5000 0.0000 0.5000; neighbours 6 V at 2.51–2.96 Å, 8 Fe at 2.51–2.87 Å
Fe ×2 at 0.5000 0.5000 0.0000; neighbours 6 Fe at 2.51–2.96 Å, 8 V at 2.51–2.87 Å
Volume 24.3 Å³ per formula unit, formation energy -0.037 eV/atom

---

Li8N2Se
Space group I4_1md (No. 109), 44 atoms in the conventional cell
Cell: a = 7.004 Å, c = 9.867 Å
Li ×4 at 0.5000 0.0000 0.8653; neighbours 2 N at 2.10 Å, 1 Se at 2.61 Å
Li ×16 at 0.3120 0.7345 0.1737; neighbours 2 N at 2.08–2.18 Å, 2 Se at 2.74–2.83 Å
Li ×8 at 0.3465 0.0000 0.0589; neighbours 3 N at 2.03 Å
Li ×4 at 0.0000 0.5000 0.7870; neighbours 2 N at 1.91 Å, 1 Se at 3.10 Å
Se ×4 at 0.5000 0.5000 0.3512; neighbours 10 Li at 2.61–3.10 Å
N ×8 at 0.5000 0.7683 0.9996; neighbours 9 Li at 1.91–2.18 Å
Volume 121.0 Å³ per formula unit, formation energy -0.718 eV/atom

---

Mg14FeCd
Space group P-6m2 (No. 187), 16 atoms in the conventional cell
Cell: a = 6.254 Å, c = 10.071 Å
Mg ×3 at 0.9981 0.4990 0.0000; neighbours 10 Mg at 3.06–3.14 Å, 2 Fe at 3.13 Å
Mg ×3 at 0.0003 0.5001 0.5000; neighbours 10 Mg at 3.09–3.17 Å, 2 Cd at 3.13 Å
Mg ×6 at 0.1621 0.8379 0.2430; neighbours 1 Fe at 3.01 Å, 10 Mg at 3.04–3.21 Å, 1 Cd at 3.13 Å
Mg ×2 at 0.6667 0.3333 0.2507; neighbours 12 Mg at 3.09–3.13 Å
Cd ×1 at 0.0000 0.0000 0.5000; neighbours 12 Mg at 3.13 Å
Fe ×1 at 0.0000 0.0000 0.0000; neighbours 12 Mg at 3.01–3.13 Å
Volume 341.1 Å³ per formula unit, formation energy 0.057 eV/atom

---

EuReO3
Space group Pm-3m (No. 221), 5 atoms in the conventional cell
Cell: a = 3.951 Å
Eu ×1 at 0.5000 0.5000 0.5000; neighbours 12 O at 2.79 Å
Re ×1 at 0.0000 0.0000 0.0000; neighbours 6 O at 1.98 Å
O ×3 at 0.0000 0.0000 0.5000; neighbours 2 Re at 1.98 Å, 4 Eu at 2.79 Å
Volume 61.7 Å³ per formula unit, formation energy -2.227 eV/atom